Relaxed crystal structures (computed, from a machine-learned potential, ±0.03 eV/atom)

K4MnHf3P6O24
Space group P2_1 (No. 4), 76 atoms in the conventional cell
Cell: a = 10.155 Å, b = 10.129 Å, c = 10.181 Å, β = 90.04 °
K ×2 at 0.6744 0.5698 0.5739; neighbours 13 O at 2.86–3.44 Å
K ×2 at 0.5386 0.2995 0.1839; neighbours 9 O at 2.71–3.39 Å
K ×2 at 0.1961 0.4380 0.9452; neighbours 14 O at 2.82–3.51 Å
K ×2 at 0.0665 0.6955 0.2818; neighbours 9 O at 2.72–3.37 Å
Hf ×2 at 0.6605 0.9125 0.4131; neighbours 6 O at 2.03–2.08 Å
Hf ×2 at 0.1674 0.0838 0.0866; neighbours 6 O at 2.00–2.09 Å
Hf ×2 at 0.1062 0.8569 0.6460; neighbours 6 O at 2.04–2.10 Å
Mn ×2 at 0.5987 0.1489 0.8551; neighbours 6 O at 2.14–2.19 Å
P ×2 at 0.7124 0.6235 0.2298; neighbours 4 O at 1.50–1.55 Å
P ×2 at 0.6261 0.2331 0.5393; neighbours 4 O at 1.50–1.55 Å
P ×2 at 0.5155 0.4619 0.8739; neighbours 4 O at 1.51–1.56 Å
P ×2 at 0.2146 0.3703 0.2723; neighbours 4 O at 1.50–1.54 Å
P ×2 at 0.1215 0.7734 0.9608; neighbours 4 O at 1.50–1.55 Å
P ×2 at 0.0234 0.5353 0.6284; neighbours 4 O at 1.52 Å
O ×2 at 0.7518 0.8505 0.5818; neighbours 1 P at 1.54 Å, 1 Hf at 2.05 Å, 1 K at 2.95 Å
O ×2 at 0.7219 0.7561 0.3026; neighbours 1 P at 1.54 Å, 1 Hf at 2.04 Å, 2 K at 3.23–3.38 Å
O ×2 at 0.7233 0.3032 0.4449; neighbours 1 P at 1.55 Å, 1 Hf at 2.04 Å, 2 K at 3.04–3.25 Å
O ×2 at 0.7017 0.9710 0.7953; neighbours 1 P at 1.50 Å, 1 Mn at 2.17 Å, 3 K at 2.86–3.37 Å
O ×2 at 0.6733 0.2472 0.6782; neighbours 1 P at 1.50 Å, 1 Mn at 2.19 Å, 2 K at 2.72–3.44 Å
O ×2 at 0.6638 0.4960 0.8614; neighbours 1 P at 1.55 Å, 1 Hf at 2.00 Å, 1 K at 3.02 Å
O ×2 at 0.6116 0.0884 0.4980; neighbours 1 P at 1.53 Å, 1 Hf at 2.04 Å, 1 K at 3.00 Å
O ×2 at 0.5775 0.5633 0.2360; neighbours 1 P at 1.50 Å, 1 Mn at 2.19 Å, 1 K at 2.75 Å
O ×2 at 0.5397 0.9787 0.2682; neighbours 1 P at 1.56 Å, 1 Hf at 2.03 Å, 3 K at 2.86–3.48 Å
O ×2 at 0.5553 0.0616 0.0417; neighbours 1 P at 1.51 Å, 1 Mn at 2.14 Å, 2 K at 2.82 Å
O ×2 at 0.4982 0.3221 0.9220; neighbours 1 P at 1.51 Å, 1 Mn at 2.14 Å, 2 K at 2.71–3.29 Å
O ×2 at 0.5079 0.7997 0.4868; neighbours 1 P at 1.54 Å, 1 Hf at 2.07 Å, 3 K at 3.01–3.39 Å
O ×2 at 0.2405 0.1486 0.9113; neighbours 1 P at 1.54 Å, 1 Hf at 2.04 Å, 1 K at 2.99 Å
O ×2 at 0.2359 0.2351 0.2056; neighbours 1 P at 1.54 Å, 1 Hf at 2.07 Å, 3 K at 2.94–3.38 Å
O ×2 at 0.2151 0.7052 0.0519; neighbours 1 P at 1.50 Å, 1 Mn at 2.19 Å, 2 K at 2.79–2.92 Å
O ×2 at 0.1852 0.0338 0.7006; neighbours 1 P at 1.55 Å, 1 Hf at 2.04 Å, 2 K at 3.04–3.16 Å
O ×2 at 0.1727 0.7730 0.8177; neighbours 1 P at 1.55 Å, 1 Hf at 2.06 Å, 1 K at 2.94 Å
O ×2 at 0.1646 0.4930 0.6570; neighbours 1 P at 1.52 Å, 1 Hf at 2.08 Å, 1 K at 3.00 Å
O ×2 at 0.0932 0.9172 0.0005; neighbours 1 P at 1.54 Å, 1 Hf at 2.04 Å, 1 K at 3.00 Å
O ×2 at 0.0678 0.4091 0.2637; neighbours 1 P at 1.54 Å, 1 Hf at 2.06 Å, 2 K at 2.91–3.51 Å
O ×2 at 0.0588 0.0168 0.2475; neighbours 1 P at 1.53 Å, 1 Hf at 2.09 Å, 3 K at 3.27–3.34 Å
O ×2 at 0.0392 0.9474 0.4769; neighbours 1 P at 1.53 Å, 1 Hf at 2.07 Å, 2 K at 3.20–3.25 Å
O ×2 at 0.0214 0.6791 0.5818; neighbours 1 P at 1.53 Å, 1 Hf at 2.10 Å, 1 K at 3.09 Å
O ×2 at 0.0116 0.2014 0.0348; neighbours 1 P at 1.54 Å, 1 Hf at 2.05 Å, 3 K at 3.18–3.41 Å
Volume 523.6 Å³ per formula unit, formation energy −2.954 eV/atom

---

KMnHfSbO6
Space group F-43m (No. 216), 40 atoms in the conventional cell
Cell: a = 7.977 Å
K ×4 at 0.0000 0.0000 0.0000; neighbours 12 O at 2.82 Å
Hf ×4 at 0.2500 0.7500 0.2500; neighbours 6 O at 2.04 Å
Mn ×4 at 0.0000 0.5000 0.0000
Sb ×4 at 0.2500 0.2500 0.2500; neighbours 6 O at 1.95 Å
O ×24 at 0.0059 0.2500 0.2500; neighbours 1 Sb at 1.95 Å, 1 Hf at 2.04 Å, 2 K at 2.82 Å
Volume 126.9 Å³ per formula unit, formation energy −2.311 eV/atom
Same arrangement of atoms: LiSrSnSbO6, BaGdSnNbO6, NaLiTbWO6